# Crystal structures of MgLa (computed, machine-learned potential, ±0.3 kcal/mol)

1) C2/m, 61.2 Å³ per formula unit, relative energy 4.0 kcal/mol; a = 11.829 Å, b = 5.443 Å, c = 6.878 Å, β = 124.0 °
   La (0.348, 0.000, 0.692): 8 Mg at 3.30–4.20 Å, 6 La at 3.55–3.88 Å
   La (0.500, 0.500, 0.500): 8 Mg at 3.44–3.83 Å, 6 La at 3.55–3.88 Å
   Mg (0.500, 0.500, 0.000): 2 Mg at 3.10 Å, 8 La at 3.30–4.20 Å
   Mg (0.300, 0.000, 0.144): 3 Mg at 3.10–3.18 Å, 8 La at 3.46–3.83 Å
2) Cm, 61.1 Å³ per formula unit, relative energy 3.9 kcal/mol; a = 13.110 Å, b = 3.834 Å, c = 7.628 Å, β = 107.0 °
   La (0.454, 0.500, 0.934): 6 Mg at 3.35–3.86 Å, 7 La at 3.57–3.83 Å
   La (0.153, 0.500, 0.777): 7 Mg at 3.51–4.21 Å, 7 La at 3.70–3.94 Å
   La (0.136, 0.500, 0.284): 8 Mg at 3.38–4.06 Å, 6 La at 3.57–3.94 Å
   Mg (0.318, 0.000, 0.583): 3 Mg at 3.08–3.31 Å, 7 La at 3.35–4.21 Å
   Mg (0.459, 0.500, 0.442): 4 Mg at 3.08–3.15 Å, 7 La at 3.48–4.06 Å
   Mg (0.312, 0.000, 0.146): 3 Mg at 3.15–3.31 Å, 7 La at 3.39–4.06 Å
3) Amm2, 60.9 Å³ per formula unit, relative energy 5.6 kcal/mol; a = 5.573 Å, b = 10.357 Å, c = 6.327 Å
   La (0.500, 0.820, 0.803): 7 Mg at 3.32–3.83 Å, 7 La at 3.48–4.64 Å
   La (0.000, 0.000, 0.041): 8 Mg at 3.34–3.73 Å, 8 La at 3.67–4.64 Å
   Mg (0.500, 0.000, 0.332): 8 La at 3.32–3.83 Å, 4 Mg at 3.42 Å
   Mg (0.000, 0.158, 0.510): 3 Mg at 3.26–3.42 Å, 7 La at 3.35–3.73 Å
4) Cmmm, 61.1 Å³ per formula unit, relative energy 2.8 kcal/mol; a = 3.906 Å, b = 16.724 Å, c = 5.615 Å
   La (0.500, 0.836, 0.000): 8 Mg at 3.37–3.85 Å, 6 La at 3.47–3.93 Å
   La (0.500, 0.000, 0.500): 8 Mg at 3.42–3.56 Å, 6 La at 3.91–3.93 Å
   Mg (0.000, 0.000, 0.000): 8 La at 3.37–3.42 Å
   Mg (0.000, 0.178, 0.500): 2 Mg at 3.09 Å, 8 La at 3.43–3.85 Å
5) Pm-3m, 61.6 Å³ per formula unit, relative energy 0.0 kcal/mol; a = 3.950 Å
   La (0.500, 0.500, 0.500): 8 Mg at 3.42 Å, 6 La at 3.95 Å
   Mg (0.000, 0.000, 0.000): 8 La at 3.42 Å
6) C2/m, 60.9 Å³ per formula unit, relative energy 5.9 kcal/mol; a = 12.124 Å, b = 3.562 Å, c = 9.119 Å, β = 111.9 °
   La (0.818, 0.500, 0.689): 6 Mg at 3.38–3.93 Å, 9 La at 3.56–5.06 Å
   La (0.000, 0.000, 0.500): 12 La at 3.56–5.06 Å, 4 Mg at 3.62 Å
   Mg (0.150, 0.500, 0.866): 4 Mg at 3.10–3.26 Å, 6 La at 3.53–3.93 Å
   Mg (0.500, 0.500, 0.000): 4 Mg at 3.10 Å, 4 La at 3.38 Å